## Sr5Ta4O15 polymorphs (computed, from a machine-learned potential, ±4 kcal/mol)

1) P-3c1, 315.7 Å³ per formula unit, relative energy 0.0 kcal/mol
   Sr: 12 O at 2.55–3.09 Å
   Sr: 12 O at 2.53–3.34 Å
   Sr: 12 O at 2.59–3.05 Å
   Ta: 6 O at 1.94–2.04 Å
   Ta: 6 O at 1.86–2.17 Å
   O: 1 Ta at 1.86 Å, 4 Sr at 2.53–3.25 Å
   O: 2 Ta at 1.94–2.17 Å, 4 Sr at 2.59–3.34 Å
   O: 2 Ta at 2.04 Å, 4 Sr at 2.59–3.05 Å
2) P-3m1, 315.9 Å³ per formula unit, relative energy 8.1 kcal/mol
   Sr: 12 O at 2.52–3.27 Å
   Sr: 12 O at 2.53–3.02 Å
   Sr: 12 O at 2.74–2.82 Å
   Ta: 6 O at 1.93–2.03 Å
   Ta: 6 O at 1.85–2.16 Å
   O: 1 Ta at 1.85 Å, 4 Sr at 2.52–2.87 Å
   O: 2 Ta at 2.03 Å, 4 Sr at 2.82–3.02 Å
   O: 2 Ta at 1.93–2.16 Å, 4 Sr at 2.74–3.27 Å

---

## Sr5ZrTi4O15 polymorphs (±16 kJ/mol)

A) Cmmm, 305.6 Å³ per formula unit, energy above the lowest 18.6 kJ/mol
   Sr: 12 O at 2.68–2.91 Å
   Zr: 6 O at 1.98–2.06 Å
   Ti: 6 O at 1.92–1.98 Å
   O: 0 to 2 Ti at 1.92–1.98 Å, 4 Sr at 2.68–2.91 Å, 0 to 2 Zr at 1.98–2.06 Å

B) C2, 308.1 Å³ per formula unit, energy above the lowest 21.9 kJ/mol
   Sr: 12 O at 2.65–3.16 Å
   Zr: 6 O at 1.99–2.13 Å
   Ti: 6 O at 1.86–2.11 Å
   O: 0 to 2 Ti at 1.86–2.11 Å, 0 to 2 Zr at 1.99–2.13 Å, 4 Sr at 2.65–3.16 Å

C) R-3m, 304.9 Å³ per formula unit, energy above the lowest 0.0 kJ/mol
   Sr: 12 O at 2.73–2.89 Å
   Zr: 6 O at 2.05 Å
   Ti: 6 O at 1.92–1.96 Å
   O: 1 to 2 Ti at 1.92–1.96 Å, 4 Sr at 2.73–2.89 Å, 0 to 1 Zr at 2.05 Å